# Relaxed crystal structures (calculated, from a machine-learned potential, ±0.05 eV per atom)

KBiGeS4
Space group P2_1/c (No. 14), 28 atoms in the conventional cell
Cell: a = 6.582 Å, b = 6.789 Å, c = 17.125 Å, β = 108.35 °
K ×4; neighbours 8 S at 3.17–3.58 Å
Ge ×4; neighbours 4 S at 2.18–2.24 Å
Bi ×4; neighbours 7 S at 2.64–3.33 Å
S ×4; neighbours 1 Ge at 2.21 Å, 2 Bi at 2.64–3.33 Å, 2 K at 3.41 Å
S ×4; neighbours 1 Ge at 2.20 Å, 1 Bi at 2.75 Å, 3 K at 3.17–3.58 Å
S ×4; neighbours 1 Ge at 2.18 Å, 2 Bi at 2.91–3.33 Å, 2 K at 3.25–3.27 Å
S ×4; neighbours 1 Ge at 2.24 Å, 2 Bi at 2.67–3.09 Å, 1 K at 3.19 Å
Volume 181.6 Å³ per formula unit, formation energy -4.88 eV per formula unit

---

Mo3WTe2Se2S4
Space group P3m1 (No. 156), 12 atoms in the conventional cell
Cell: a = 3.266 Å, c = 35.089 Å
Te ×1; neighbours 3 Mo at 2.68 Å, 6 Te at 3.27 Å
Te ×1; neighbours 3 Mo at 2.68 Å, 6 Te at 3.27 Å
Mo ×1; neighbours 6 S at 2.43 Å
Mo ×1; neighbours 6 S at 2.43 Å
Mo ×1; neighbours 6 Te at 2.68 Å, 6 Mo at 3.27 Å
W ×1; neighbours 6 Se at 2.52 Å
Se ×1; neighbours 3 W at 2.52 Å
Se ×1; neighbours 3 W at 2.52 Å
S ×1; neighbours 3 Mo at 2.43 Å
S ×1; neighbours 3 Mo at 2.43 Å
S ×1; neighbours 3 Mo at 2.43 Å
S ×1; neighbours 3 Mo at 2.43 Å
Volume 324.1 Å³ per formula unit, formation energy -7.79 eV per formula unit

---

Zn3Co2C12N12
Space group P1 (No. 1), 29 atoms in the conventional cell
Cell: a = 7.124 Å, b = 7.608 Å, c = 10.409 Å, α = 90.54 °, β = 90.74 °, γ = 100.34 °
Zn ×1; neighbours 4 N at 1.94–2.18 Å
Zn ×1; neighbours 5 N at 1.97–2.26 Å
Zn ×1; neighbours 4 N at 1.93–2.11 Å
Co ×1; neighbours 6 C at 1.87–1.90 Å
Co ×1; neighbours 6 C at 1.86–1.90 Å
C ×1; neighbours 1 N at 1.17 Å, 1 Co at 1.87 Å
C ×1; neighbours 1 N at 1.16 Å, 1 Co at 1.90 Å
C ×1; neighbours 1 N at 1.16 Å, 1 Co at 1.87 Å
C ×1; neighbours 1 N at 1.17 Å, 1 Co at 1.90 Å
C ×1; neighbours 1 N at 1.16 Å, 1 Co at 1.88 Å
C ×1; neighbours 1 N at 1.16 Å, 1 Co at 1.88 Å
C ×1; neighbours 1 N at 1.16 Å, 1 Co at 1.87 Å
C ×1; neighbours 1 N at 1.16 Å, 1 Co at 1.90 Å
C ×1; neighbours 1 N at 1.16 Å, 1 Co at 1.88 Å
C ×1; neighbours 1 N at 1.16 Å, 1 Co at 1.87 Å
C ×1; neighbours 1 N at 1.17 Å, 1 Co at 1.86 Å
C ×1; neighbours 1 N at 1.16 Å, 1 Co at 1.88 Å
N ×1; neighbours 1 C at 1.17 Å, 1 Zn at 2.11 Å
N ×1; neighbours 1 C at 1.16 Å, 1 Zn at 2.15 Å
N ×1; neighbours 1 C at 1.16 Å, 1 Zn at 1.94 Å
N ×1; neighbours 1 C at 1.17 Å, 1 Zn at 2.00 Å
N ×1; neighbours 1 C at 1.16 Å, 1 Zn at 1.96 Å
N ×1; neighbours 1 C at 1.16 Å, 1 Zn at 2.00 Å
N ×1; neighbours 1 C at 1.16 Å, 1 Zn at 1.95 Å
N ×1; neighbours 1 C at 1.16 Å, 1 Zn at 2.26 Å
N ×1; neighbours 1 C at 1.16 Å, 1 Zn at 1.93 Å
N ×1; neighbours 1 C at 1.16 Å, 1 Zn at 2.00 Å
N ×1; neighbours 1 C at 1.17 Å, 2 Zn at 2.08–2.18 Å
N ×1; neighbours 1 C at 1.16 Å, 1 Zn at 1.97 Å
Volume 555.0 Å³ per formula unit, formation energy 7.19 eV per formula unit

---

Sc2CrB6
Space group Pbam (No. 55), 36 atoms in the conventional cell
Cell: a = 8.876 Å, b = 11.140 Å, c = 3.362 Å
Sc ×4; neighbours 14 B at 2.58–2.68 Å, 3 Cr at 2.98–3.07 Å, 6 Sc at 3.34–3.69 Å
Sc ×4; neighbours 12 B at 2.44–2.46 Å, 2 Cr at 2.74 Å, 6 Sc at 3.07–3.41 Å
Cr ×4; neighbours 10 B at 2.23–2.27 Å, 5 Sc at 2.74–3.07 Å, 2 Cr at 3.36 Å
B ×4; neighbours 3 B at 1.73–1.77 Å, 2 Cr at 2.25 Å, 4 Sc at 2.62–2.66 Å
B ×4; neighbours 3 B at 1.77–1.80 Å, 2 Cr at 2.25 Å, 4 Sc at 2.45–2.58 Å
B ×4; neighbours 3 B at 1.71–1.80 Å, 2 Cr at 2.26 Å, 4 Sc at 2.44–2.60 Å
B ×4; neighbours 3 B at 1.71–1.78 Å, 2 Cr at 2.27 Å, 4 Sc at 2.44–2.62 Å
B ×4; neighbours 3 B at 1.74–1.78 Å, 2 Cr at 2.23 Å, 4 Sc at 2.46–2.60 Å
B ×4; neighbours 3 B at 1.75–1.85 Å, 6 Sc at 2.46–2.68 Å
Volume 83.1 Å³ per formula unit, formation energy -6.92 eV per formula unit

---

NaLaCr4O12
Space group P1 (No. 1), 18 atoms in the conventional cell
Cell: a = 5.345 Å, b = 5.664 Å, c = 7.763 Å, α = 89.68 °, β = 89.55 °, γ = 73.27 °
Na ×1; neighbours 5 O at 2.23–2.41 Å
La ×1; neighbours 10 O at 2.41–3.15 Å
Cr ×1; neighbours 6 O at 1.63–2.19 Å
Cr ×1; neighbours 6 O at 1.67–2.36 Å
Cr ×1; neighbours 5 O at 1.66–2.50 Å
Cr ×1; neighbours 4 O at 1.61–1.72 Å
O ×1; neighbours 1 Cr at 1.69 Å, 1 Na at 2.25 Å, 1 La at 2.41 Å
O ×1; neighbours 2 Cr at 1.66–2.19 Å, 1 La at 2.58 Å
O ×1; neighbours 2 Cr at 1.70–2.13 Å, 1 La at 2.55 Å
O ×1; neighbours 1 Cr at 1.67 Å, 1 Na at 2.23 Å, 1 La at 2.47 Å
O ×1; neighbours 2 Cr at 1.72–1.93 Å, 1 La at 2.53 Å
O ×1; neighbours 2 Cr at 1.65–2.02 Å, 1 Na at 2.41 Å
O ×1; neighbours 2 Cr at 1.74–1.90 Å, 1 Na at 2.25 Å
O ×1; neighbours 2 Cr at 1.75–1.96 Å, 1 La at 2.51 Å
O ×1; neighbours 2 Cr at 1.91–2.02 Å, 2 La at 2.51–3.01 Å
O ×1; neighbours 2 Cr at 1.63–2.36 Å
O ×1; neighbours 1 Cr at 1.66 Å, 2 La at 2.52–3.15 Å
O ×1; neighbours 2 Cr at 1.61–2.50 Å, 1 Na at 2.39 Å
Volume 225.1 Å³ per formula unit, formation energy -36.04 eV per formula unit

---

Tb2O3
Space group P-3m1 (No. 164), 5 atoms in the conventional cell
Cell: a = 3.683 Å, c = 5.800 Å
Tb ×2; neighbours 7 O at 2.21–2.56 Å
O ×2; neighbours 4 Tb at 2.21–2.33 Å
O ×1; neighbours 6 Tb at 2.56 Å
Volume 68.1 Å³ per formula unit, formation energy -19.11 eV per formula unit

---

HoB6O12
Space group R3c (No. 161), 114 atoms in the conventional cell
Cell: a = 8.363 Å, c = 20.805 Å
Ho ×6; neighbours 9 O at 2.33–2.41 Å
B ×18; neighbours 4 O at 1.43–1.48 Å
B ×18; neighbours 3 O at 1.35–1.38 Å
O ×18; neighbours 1 B at 1.47 Å, 1 Ho at 2.38 Å
O ×18; neighbours 2 B at 1.37–1.47 Å, 1 Ho at 2.41 Å
O ×18; neighbours 2 B at 1.38–1.48 Å, 1 Ho at 2.33 Å
O ×18; neighbours 2 B at 1.35–1.43 Å
Volume 210.0 Å³ per formula unit, formation energy -46.68 eV per formula unit

---

CuPr3GeS7
Space group P6_3 (No. 173), 24 atoms in the conventional cell
Cell: a = 10.122 Å, c = 5.771 Å
Pr ×6; neighbours 8 S at 2.83–3.11 Å
Cu ×2; neighbours 3 S at 2.26 Å
Ge ×2; neighbours 4 S at 2.17–2.22 Å
S ×6; neighbours 1 Cu at 2.26 Å, 4 Pr at 2.83–3.11 Å
S ×2; neighbours 1 Ge at 2.17 Å, 3 Pr at 3.01 Å
S ×6; neighbours 1 Ge at 2.22 Å, 3 Pr at 2.87–3.01 Å
Volume 256.0 Å³ per formula unit, formation energy -21.07 eV per formula unit